## Relaxed crystal structures (calculated, ±3 kJ/mol per atom)

### SrFe12O19
Space group P6_3/mmc (No. 194), 64 atoms in the conventional cell
Cell: a = 5.859 Å, c = 22.830 Å
Sr ×2 at 0.3333 0.6667 0.7500; neighbours 12 O at 2.78–2.93 Å
Fe ×2 at 0.0000 0.0000 0.0000; neighbours 6 O at 2.00 Å
Fe ×2 at 0.0000 0.0000 0.7500; neighbours 5 O at 1.85–2.22 Å
Fe ×4 at 0.6667 0.3333 0.9726; neighbours 4 O at 1.88 Å
Fe ×4 at 0.6667 0.3333 0.8092; neighbours 6 O at 1.96–2.04 Å
Fe ×12 at 0.8318 0.6636 0.1097; neighbours 6 O at 1.91–2.09 Å
O ×4 at 0.0000 0.0000 0.8471; neighbours 4 Fe at 1.97–2.22 Å
O ×4 at 0.6667 0.3333 0.0551; neighbours 4 Fe at 1.88–2.09 Å
O ×6 at 0.8179 0.6358 0.7500; neighbours 3 Fe at 1.85–2.04 Å, 2 Sr at 2.93 Å
O ×12 at 0.8440 0.6879 0.9468; neighbours 4 Fe at 1.89–2.09 Å
O ×12 at 0.4948 0.9896 0.8484; neighbours 3 Fe at 1.91–1.96 Å, 1 Sr at 2.78 Å
Volume 339.4 Å³ per formula unit, formation energy -5640 kJ/mol

---

### Sr4Fe4O13
Space group Iba2 (No. 45), 84 atoms in the conventional cell
Cell: a = 10.112 Å, b = 22.000 Å, c = 4.992 Å
Sr ×8 at 0.8733 0.1439 0.0003; neighbours 8 O at 2.54–3.04 Å
Sr ×8 at 0.8738 0.3390 0.9910; neighbours 9 O at 2.53–3.03 Å
Fe ×8 at 0.6356 0.4663 0.0630; neighbours 5 O at 1.85–2.07 Å
Fe ×8 at 0.5999 0.0498 0.0304; neighbours 5 O at 1.88–2.16 Å
O ×8 at 0.6253 0.3839 0.9969; neighbours 1 Fe at 1.85 Å, 4 Sr at 2.55–2.70 Å
O ×8 at 0.6173 0.1343 0.9951; neighbours 1 Fe at 1.88 Å, 4 Sr at 2.53–2.60 Å
O ×8 at 0.4500 0.2590 0.2557; neighbours 1 O at 1.36 Å, 4 Sr at 2.61–3.04 Å
O ×8 at 0.8157 0.2415 0.2459; neighbours 1 O at 1.36 Å, 3 Sr at 2.54–2.88 Å
O ×8 at 0.7210 0.4627 0.4201; neighbours 3 Fe at 1.91–1.98 Å, 1 Sr at 2.56 Å
O ×8 at 0.9150 0.4556 0.9148; neighbours 3 Fe at 1.93–2.16 Å, 1 Sr at 2.62 Å
O ×4 at 0.5000 0.5000 0.2897; neighbours 4 Fe at 1.93–2.07 Å
Volume 277.6 Å³ per formula unit, formation energy -4041 kJ/mol

---

### Sr21Fe14O47
Space group P-1 (No. 2), 82 atoms in the conventional cell
Cell: a = 8.604 Å, b = 11.703 Å, c = 12.167 Å, α = 65.43 °, β = 81.82 °, γ = 68.45 °
Sr ×1 at 0.0000 0.0000 0.0000; neighbours 10 O at 2.61–2.75 Å
Sr ×2 at 0.1514 0.9999 0.2887; neighbours 11 O at 2.62–2.73 Å
Sr ×2 at 0.0123 0.6347 0.8450; neighbours 9 O at 2.48–2.77 Å
Sr ×2 at 0.1310 0.3618 0.4424; neighbours 9 O at 2.41–2.77 Å
Sr ×2 at 0.8431 0.3664 0.8693; neighbours 9 O at 2.53–2.74 Å
Sr ×2 at 0.7103 0.0002 0.4342; neighbours 11 O at 2.62–2.74 Å
Sr ×2 at 0.5830 0.6390 0.9861; neighbours 9 O at 2.42–2.85 Å
Sr ×2 at 0.4379 0.0002 0.8589; neighbours 11 O at 2.61–2.74 Å
Sr ×2 at 0.7281 0.6342 0.2731; neighbours 9 O at 2.52–2.81 Å
Sr ×2 at 0.5563 0.3655 0.2984; neighbours 9 O at 2.54–2.75 Å
Sr ×2 at 0.7009 0.3645 0.5839; neighbours 9 O at 2.47–2.77 Å
Fe ×2 at 0.7986 0.8068 0.9982; neighbours 6 O at 1.93–2.01 Å
Fe ×2 at 0.9455 0.7934 0.2875; neighbours 5 O at 1.84–1.90 Å
Fe ×2 at 0.0832 0.8088 0.5689; neighbours 6 O at 1.86–2.05 Å
Fe ×2 at 0.6327 0.1905 0.8603; neighbours 6 O at 1.85–2.01 Å
Fe ×2 at 0.7696 0.2071 0.1399; neighbours 5 O at 1.84–1.90 Å
Fe ×2 at 0.5132 0.8047 0.4262; neighbours 6 O at 1.92–2.01 Å
Fe ×2 at 0.6526 0.8085 0.7114; neighbours 6 O at 1.87–2.04 Å
O ×2 at 0.0133 0.8231 0.9179; neighbours 2 Fe at 1.86–2.00 Å, 4 Sr at 2.61–2.70 Å
O ×2 at 0.1357 0.1760 0.8587; neighbours 2 Fe at 1.85–2.01 Å, 4 Sr at 2.61–2.71 Å
O ×2 at 0.1081 0.3868 0.9304; neighbours 1 Fe at 1.94 Å, 5 Sr at 2.48–2.85 Å
O ×2 at 0.7246 0.8087 0.8500; neighbours 2 Fe at 1.88–1.98 Å, 4 Sr at 2.58–2.68 Å
O ×2 at 0.0254 0.6032 0.3529; neighbours 1 Fe at 1.90 Å, 5 Sr at 2.41–2.77 Å
O ×2 at 0.8619 0.1791 0.7910; neighbours 2 Fe at 1.86–2.01 Å, 4 Sr at 2.62–2.69 Å
O ×2 at 0.1236 0.1924 0.3630; neighbours 2 Fe at 1.86–2.01 Å, 4 Sr at 2.56–2.69 Å
O ×2 at 0.7090 0.0051 0.9260; neighbours 2 Fe at 1.85–1.98 Å, 4 Sr at 2.61–2.75 Å
O ×2 at 0.0030 0.8198 0.4126; neighbours 2 Fe at 1.84–2.05 Å, 4 Sr at 2.66–2.69 Å
O ×1 at 0.0000 0.0000 0.5000; neighbours 2 Fe at 1.91 Å, 4 Sr at 2.71 Å
O ×2 at 0.5607 0.3809 0.7938; neighbours 1 Fe at 1.91 Å, 5 Sr at 2.54–2.81 Å
O ×2 at 0.7133 0.1803 0.0123; neighbours 2 Fe at 1.86–2.01 Å, 4 Sr at 2.63–2.70 Å
O ×2 at 0.6898 0.3975 0.0730; neighbours 1 Fe at 1.90 Å, 5 Sr at 2.42–2.77 Å
O ×2 at 0.5826 0.8071 0.0686; neighbours 2 Fe at 1.93 Å, 4 Sr at 2.55–2.69 Å
O ×2 at 0.8490 0.1778 0.2850; neighbours 2 Fe at 1.84–2.03 Å, 4 Sr at 2.66–2.70 Å
O ×2 at 0.7285 0.8227 0.3457; neighbours 2 Fe at 1.86–2.01 Å, 4 Sr at 2.66–2.70 Å
O ×2 at 0.8327 0.3823 0.3624; neighbours 1 Fe at 1.91 Å, 5 Sr at 2.52–2.77 Å
O ×2 at 0.5824 0.8097 0.5711; neighbours 2 Fe at 1.88–1.97 Å, 4 Sr at 2.58–2.67 Å
O ×2 at 0.6012 0.6111 0.4946; neighbours 1 Fe at 1.94 Å, 5 Sr at 2.47–2.77 Å
O ×2 at 0.7275 0.6189 0.7806; neighbours 1 Fe at 1.90 Å, 5 Sr at 2.53–2.77 Å
O ×2 at 0.5770 0.9950 0.6433; neighbours 2 Fe at 1.87–2.00 Å, 4 Sr at 2.62–2.74 Å
O ×2 at 0.7084 0.1905 0.5005; neighbours 2 Fe at 1.87–1.98 Å, 4 Sr at 2.59–2.67 Å
O ×2 at 0.4380 0.8081 0.2830; neighbours 2 Fe at 1.92 Å, 4 Sr at 2.58–2.68 Å
O ×2 at 0.5792 0.1781 0.2171; neighbours 2 Fe at 1.84–2.04 Å, 4 Sr at 2.65–2.69 Å
Volume 1036.3 Å³ per formula unit, formation energy -19507 kJ/mol